## Crystal structure (calculated, ±0.7 kcal/mol per atom)

### Li2FeF5
Space group Cmcm (No. 63), 32 atoms in the conventional cell
Cell: a = 3.797 Å, b = 9.792 Å, c = 9.911 Å
Li ×8 at 0.5000 0.3703 0.9425; neighbours 5 F at 1.87–2.36 Å
Fe ×4 at 0.5000 0.3105 0.2500; neighbours 6 F at 1.88–1.95 Å
F ×8 at 0.5000 0.4489 0.1185; neighbours 2 Li at 1.87–1.91 Å, 1 Fe at 1.88 Å
F ×8 at 0.0000 0.3131 0.9036; neighbours 1 Fe at 1.95 Å, 3 Li at 2.02–2.36 Å
F ×4 at 0.5000 0.2242 0.7500; neighbours 2 Fe at 1.93 Å
Volume 92.1 Å³ per formula unit, formation energy -531 kcal/mol